Mixtures of solids and their lowest-energy products at 0 K (computed, from a machine-learned potential)

InF3 + AuF3: no products of lower energy found

BF3 + PrF3: no products of lower energy found

Fe3O4F2 polymorphs (±1.4 kcal/mol)

1) Cmmm, 93.8 Å³ per formula unit, relative energy 7.9 kcal/mol
   Fe: 2 to 5 O at 1.88–2.04 Å, 1 to 4 F at 1.94–2.18 Å
   O: 3 Fe at 1.88–2.04 Å
   F: 3 Fe at 1.94–2.18 Å
2) Pnnm, 93.8 Å³ per formula unit, relative energy 0.0 kcal/mol
   Fe: 4 O at 1.87–2.01 Å, 2 F at 2.08 Å
   O: 3 Fe at 1.87–2.01 Å
   F: 3 Fe at 2.08 Å
3) Cm, 94.3 Å³ per formula unit, relative energy 1.4 kcal/mol
   Fe: 3 to 5 O at 1.82–1.99 Å, 1 to 3 F at 1.96–2.28 Å
   O: 3 Fe at 1.82–1.99 Å
   F: 3 Fe at 1.96–2.28 Å
4) P1, 94.3 Å³ per formula unit, relative energy 1.3 kcal/mol
   Fe: 3 to 5 O at 1.82–1.99 Å, 1 to 3 F at 1.97–2.34 Å
   O: 3 Fe at 1.82–1.99 Å
   F: 3 Fe at 1.97–2.34 Å
5) P2_1/c, 92.1 Å³ per formula unit, relative energy 2.0 kcal/mol
   Fe: 4 O at 1.84–1.98 Å, 2 F at 2.03–2.07 Å
   O: 3 Fe at 1.84–1.98 Å
   F: 3 Fe at 2.03–2.07 Å
6) C2, 92.4 Å³ per formula unit, relative energy 2.4 kcal/mol
   Fe: 4 O at 1.84–1.98 Å, 2 F at 2.02–2.09 Å
   O: 3 Fe at 1.84–1.98 Å
   F: 3 Fe at 2.02–2.09 Å
7) P1, 93.1 Å³ per formula unit, relative energy 4.3 kcal/mol
   Fe: 3 to 5 O at 1.81–2.02 Å, 1 to 3 F at 1.97–2.15 Å
   O: 3 Fe at 1.81–2.02 Å
   F: 3 Fe at 1.97–2.15 Å
8) P1, 93.2 Å³ per formula unit, relative energy 2.6 kcal/mol
   Fe: 3 to 5 O at 1.83–2.01 Å, 1 to 3 F at 1.98–2.12 Å
   O: 3 Fe at 1.83–2.01 Å
   F: 3 Fe at 1.98–2.12 Å

Numbers of F neighbours of Fe, 768 sites with F alone

neighbours  share
6           95%
other       5%

Relaxed crystal structures (±0.05 eV/atom)

### Li5Fe7O3F13
Space group P1 (No. 1), 28 atoms in the conventional cell
Cell: a = 6.058 Å, b = 6.059 Å, c = 10.465 Å, α = 106.70 °, β = 90.02 °, γ = 119.85 °
Li ×1 at 0.2454 0.5122 0.7500; neighbours 1 O at 1.97 Å, 5 F at 2.01–2.19 Å
Li ×1 at 0.7989 0.1000 0.4327; neighbours 3 F at 1.92–1.96 Å, 1 O at 1.96 Å
Li ×1 at 0.1912 0.8785 0.5624; neighbours 4 F at 1.90–2.02 Å
Li ×1 at 0.2465 0.0034 0.2531; neighbours 6 F at 2.00–2.08 Å
Li ×1 at 0.6793 0.8623 0.0614; neighbours 4 F at 1.91–2.20 Å
Fe ×1 at 0.3285 0.0884 0.9213; neighbours 2 O at 1.87 Å, 2 F at 2.08–2.11 Å
Fe ×1 at 0.0103 0.5222 0.9936; neighbours 2 O at 1.93–2.06 Å, 4 F at 2.11–2.16 Å
Fe ×1 at 0.7472 0.0076 0.7529; neighbours 1 O at 1.93 Å, 5 F at 2.06–2.15 Å
Fe ×1 at 0.7601 0.4996 0.7556; neighbours 2 O at 1.94–2.06 Å, 4 F at 2.08–2.18 Å
Fe ×1 at 0.4878 0.4946 0.4951; neighbours 1 O at 1.95 Å, 5 F at 2.03–2.19 Å
Fe ×1 at 0.7463 0.5186 0.2600; neighbours 1 O at 1.93 Å, 5 F at 2.10–2.18 Å
Fe ×1 at 0.2663 0.5207 0.2595; neighbours 1 O at 1.93 Å, 5 F at 2.09–2.15 Å
O ×1 at 0.6557 0.2488 0.8707; neighbours 4 Fe at 1.88–2.06 Å
O ×1 at 0.1025 0.7138 0.8650; neighbours 3 Fe at 1.87–1.94 Å, 1 Li at 1.97 Å
O ×1 at 0.5990 0.7057 0.3735; neighbours 3 Fe at 1.93–1.95 Å, 1 Li at 1.96 Å
F ×1 at 0.8868 0.2490 0.6270; neighbours 2 Li at 1.92–2.07 Å, 2 Fe at 2.11–2.17 Å
F ×1 at 0.1279 0.2578 0.8735; neighbours 3 Fe at 2.08–2.15 Å, 1 Li at 2.15 Å
F ×1 at 0.3742 0.7380 0.6288; neighbours 2 Li at 1.93–2.01 Å, 2 Fe at 2.11–2.14 Å
F ×1 at 0.6115 0.7368 0.8663; neighbours 2 Li at 1.93–2.07 Å, 2 Fe at 2.13 Å
F ×1 at 0.8598 0.7600 0.6325; neighbours 1 Li at 1.99 Å, 3 Fe at 2.06–2.19 Å
F ×1 at 0.4047 0.2849 0.6269; neighbours 2 Li at 2.02–2.19 Å, 2 Fe at 2.03–2.08 Å
F ×1 at 0.1237 0.2353 0.3660; neighbours 2 Li at 1.94–2.00 Å, 2 Fe at 2.12–2.15 Å
F ×1 at 0.3664 0.2480 0.1328; neighbours 1 Li at 2.08 Å, 3 Fe at 2.11–2.18 Å
F ×1 at 0.6050 0.2380 0.3680; neighbours 2 Li at 1.96–2.03 Å, 2 Fe at 2.13 Å
F ×1 at 0.8869 0.7545 0.1324; neighbours 2 Li at 1.91–2.06 Å, 2 Fe at 2.11–2.13 Å
F ×1 at 0.1245 0.7571 0.3695; neighbours 2 Li at 1.90–2.05 Å, 2 Fe at 2.10 Å
F ×1 at 0.9019 0.3066 0.1376; neighbours 3 Fe at 2.09–2.16 Å, 1 Li at 2.20 Å
F ×1 at 0.3617 0.7576 0.1317; neighbours 2 Li at 1.92–2.07 Å, 2 Fe at 2.11 Å
Volume 314.4 Å³ per formula unit, formation energy -2.430 eV/atom

### Li2Co2Si2O7
Space group P2_1/c (No. 14), 52 atoms in the conventional cell
Cell: a = 5.402 Å, b = 12.958 Å, c = 9.791 Å, β = 123.02 °
Li ×4 at 0.7543 0.3718 0.6054; neighbours 3 O at 1.95–2.04 Å
Li ×4 at 0.4751 0.7477 0.6731; neighbours 4 O at 1.96–2.26 Å
Co ×4 at 0.9530 0.0872 0.6104; neighbours 6 O at 1.95–2.37 Å
Co ×4 at 0.3436 0.4914 0.7053; neighbours 4 O at 1.96–2.00 Å
Si ×4 at 0.7293 0.8863 0.5412; neighbours 4 O at 1.59–1.65 Å
Si ×4 at 0.8698 0.6722 0.5460; neighbours 4 O at 1.61–1.66 Å
O ×4 at 0.9405 0.7962 0.5375; neighbours 2 Si at 1.65–1.66 Å, 1 Co at 2.37 Å
O ×4 at 0.5754 0.1634 0.5026; neighbours 1 Si at 1.59 Å, 1 Li at 1.96 Å, 1 Co at 1.97 Å
O ×4 at 0.2895 0.0300 0.5891; neighbours 1 Si at 1.64 Å, 3 Co at 1.97–2.25 Å
O ×4 at 0.1670 0.6173 0.5757; neighbours 1 Si at 1.63 Å, 1 Co at 1.97 Å, 2 Li at 2.04–2.19 Å
O ×4 at 0.4192 0.3625 0.6288; neighbours 1 Si at 1.63 Å, 2 Li at 1.95–2.26 Å, 1 Co at 1.96 Å
O ×4 at 0.8012 0.6621 0.6857; neighbours 1 Si at 1.61 Å, 1 Co at 1.95 Å, 1 Li at 2.03 Å
O ×4 at 0.9109 0.9462 0.7156; neighbours 1 Si at 1.63 Å, 1 Li at 1.95 Å, 2 Co at 2.00–2.17 Å
Volume 143.6 Å³ per formula unit, formation energy -2.407 eV/atom

### Mg14MoCo
Space group Pm (No. 6), 16 atoms in the conventional cell
Cell: a = 6.136 Å, b = 9.826 Å, c = 6.217 Å, β = 117.78 °
Mg ×1 at 0.8249 0.5000 0.1566; neighbours 12 Mg at 3.07–3.28 Å
Mg ×1 at 0.8315 0.5000 0.6603; neighbours 12 Mg at 3.03–3.35 Å
Mg ×1 at 0.3372 0.0000 0.6425; neighbours 1 Co at 2.85 Å, 8 Mg at 2.86–3.12 Å, 2 Mo at 2.89–3.25 Å
Mg ×1 at 0.3403 0.5000 0.6650; neighbours 12 Mg at 3.03–3.43 Å
Mg ×1 at 0.3124 0.0000 0.1324; neighbours 8 Mg at 2.94–3.12 Å, 2 Co at 3.07–3.18 Å, 2 Mo at 3.11–3.30 Å
Mg ×1 at 0.3280 0.5000 0.1640; neighbours 12 Mg at 3.07–3.19 Å
Mg ×2 at 0.6955 0.2114 0.8587; neighbours 10 Mg at 2.86–3.44 Å, 1 Co at 2.95 Å, 1 Mo at 2.97 Å
Mg ×2 at 0.6590 0.2347 0.3401; neighbours 1 Co at 2.80 Å, 1 Mo at 2.80 Å, 10 Mg at 2.99–3.24 Å
Mg ×2 at 0.1449 0.2381 0.3338; neighbours 1 Co at 2.83 Å, 11 Mg at 2.90–3.44 Å
Mg ×2 at 0.1582 0.2452 0.8266; neighbours 11 Mg at 2.94–3.24 Å, 1 Mo at 2.94 Å
Co ×1 at 0.8544 0.0000 0.2399; neighbours 1 Mo at 2.36 Å, 9 Mg at 2.80–3.18 Å
Mo ×1 at 0.8564 0.0000 0.6210; neighbours 1 Co at 2.36 Å, 10 Mg at 2.80–3.30 Å
Volume 331.6 Å³ per formula unit, formation energy 0.141 eV/atom

### H10PN3SO2
Space group P-1 (No. 2), 34 atoms in the conventional cell
Cell: a = 6.624 Å, b = 6.930 Å, c = 8.429 Å, α = 105.47 °, β = 90.90 °, γ = 98.91 °
P ×2 at 0.7834 0.3635 0.7747; neighbours 2 O at 1.50 Å, 1 N at 1.65 Å, 1 S at 2.13 Å
H ×2 at 0.8380 0.6185 0.0120; neighbours 1 N at 1.02 Å
H ×2 at 0.6211 0.6256 0.9096; neighbours 1 N at 1.01 Å
H ×2 at 0.8218 0.6484 0.3637; neighbours 1 N at 1.03 Å
H ×2 at 0.8357 0.7788 0.5614; neighbours 1 N at 1.05 Å
H ×2 at 0.5999 0.7034 0.4486; neighbours 1 N at 1.03 Å
H ×2 at 0.7211 0.5378 0.5084; neighbours 1 N at 1.03 Å
H ×2 at 0.1811 0.8617 0.6709; neighbours 1 N at 1.01 Å
H ×2 at 0.2718 0.8514 0.0105; neighbours 1 S at 1.34 Å
H ×2 at 0.0529 0.0451 0.7587; neighbours 1 N at 1.02 Å
H ×2 at 0.0039 0.8231 0.8006; neighbours 1 N at 1.02 Å
S ×2 at 0.6059 0.1288 0.8557; neighbours 1 H at 1.34 Å, 1 P at 2.13 Å
N ×2 at 0.7625 0.5872 0.8992; neighbours 2 H at 1.01 Å, 1 P at 1.65 Å
N ×2 at 0.7412 0.6681 0.4692; neighbours 4 H at 1.03–1.05 Å
N ×2 at 0.0433 0.8928 0.7112; neighbours 3 H at 1.01 Å
O ×2 at 0.6800 0.3393 0.6096; neighbours 1 P at 1.50 Å
O ×2 at 0.0036 0.3412 0.7890; neighbours 1 P at 1.50 Å
Volume 183.9 Å³ per formula unit, formation energy -0.675 eV/atom

### CaCoO3
Space group Pnma (No. 62), 20 atoms in the conventional cell
Cell: a = 5.280 Å, b = 7.353 Å, c = 5.205 Å
Ca ×4 at 0.0467 0.2500 0.9905; neighbours 10 O at 2.29–2.99 Å
Co ×4 at 0.0000 0.0000 0.5000; neighbours 6 O at 1.88–1.91 Å
O ×4 at 0.5139 0.7500 0.9252; neighbours 2 Co at 1.88 Å, 4 Ca at 2.29–2.99 Å
O ×8 at 0.2933 0.4615 0.7063; neighbours 2 Co at 1.90 Å, 3 Ca at 2.29–2.54 Å
Volume 50.5 Å³ per formula unit, formation energy -1.907 eV/atom

### Rb2PdCl6
Space group Fm-3m (No. 225), 36 atoms in the conventional cell
Cell: a = 9.753 Å
Rb ×8 at 0.2500 0.2500 0.2500; neighbours 12 Cl at 3.45 Å
Pd ×4 at 0.0000 0.0000 0.0000; neighbours 6 Cl at 2.31 Å
Cl ×24 at 0.5000 0.5000 0.7632; neighbours 1 Pd at 2.31 Å, 4 Rb at 3.45 Å
Volume 231.9 Å³ per formula unit, formation energy -1.389 eV/atom